# Relaxed crystal structures (computed, from a machine-learned potential, ±0.04 eV per atom)

### Hg2Mo2O7
Space group C2/c (No. 15), 88 atoms in the conventional cell
Cell: a = 12.000 Å, b = 7.748 Å, c = 14.209 Å, β = 105.73 °
Hg ×8; neighbours 2 O at 2.13–2.78 Å, 1 Hg at 2.52 Å
Hg ×8; neighbours 2 O at 2.09–2.68 Å, 1 Hg at 2.52 Å
Mo ×8; neighbours 6 O at 1.71–2.25 Å
Mo ×8; neighbours 6 O at 1.71–2.26 Å
O ×8; neighbours 1 Mo at 1.71 Å, 1 Hg at 2.78 Å
O ×4; neighbours 2 Mo at 1.90 Å
O ×8; neighbours 2 Mo at 1.93–2.18 Å, 1 Hg at 2.09 Å
O ×8; neighbours 2 Mo at 1.94–2.21 Å, 1 Hg at 2.13 Å
O ×8; neighbours 2 Mo at 1.74–2.25 Å
O ×8; neighbours 1 Mo at 1.71 Å, 1 Hg at 2.68 Å
O ×8; neighbours 2 Mo at 1.75–2.26 Å
O ×4; neighbours 2 Mo at 1.91 Å
Volume 158.9 Å³ per formula unit, formation energy -17.16 eV per formula unit

### HgUMo4O16
Space group P2/c (No. 13), 44 atoms in the conventional cell
Cell: a = 8.192 Å, b = 6.638 Å, c = 13.980 Å, β = 125.27 °
U ×2; neighbours 7 O at 1.81–2.36 Å
Hg ×2; neighbours 7 O at 2.29–2.43 Å
Mo ×4; neighbours 6 O at 1.71–2.39 Å
Mo ×4; neighbours 6 O at 1.71–2.39 Å
O ×4; neighbours 2 Mo at 1.91–2.16 Å, 1 U at 2.30 Å
O ×2; neighbours 2 Mo at 1.98 Å, 1 U at 2.36 Å
O ×2; neighbours 2 Mo at 1.93 Å, 1 Hg at 2.43 Å
O ×4; neighbours 2 Mo at 1.71–2.39 Å
O ×4; neighbours 2 Mo at 1.82–2.17 Å, 1 Hg at 2.35 Å
O ×4; neighbours 1 Mo at 1.76 Å, 1 U at 2.34 Å
O ×4; neighbours 1 Mo at 1.72 Å, 1 Hg at 2.36 Å
O ×4; neighbours 1 U at 1.81 Å, 1 Hg at 2.29 Å
O ×4; neighbours 2 Mo at 1.71–2.39 Å
Volume 310.3 Å³ per formula unit, formation energy -45.80 eV per formula unit